Crystal structure (calculated, machine-learned potential, ±0.03 eV/atom)

### Rb2HgFeF6
Space group Fm-3m (No. 225), 40 atoms in the conventional cell
Cell: a = 8.806 Å
Rb ×8 at 0.7500 0.7500 0.2500
Fe ×4 at 0.0000 0.0000 0.0000
Hg ×4 at 0.5000 0.0000 0.0000
F ×24 at 0.0000 0.5000 0.7193
Volume 170.7 Å³ per formula unit, formation energy -2.412 eV/atom
Same arrangement of atoms: Cs2HgAlF6, CsRb2TlF6, Ba2MnTeO6, Ba2NdIrO6

Crystal structures

K2FeF5
Space group Pnma (No. 62), 32 atoms in the conventional cell
Cell: a = 7.285 Å, b = 5.618 Å, c = 11.452 Å
K ×4; neighbours 11 F at 2.66–3.42 Å
K ×4; neighbours 10 F at 2.59–2.95 Å
Fe ×4; neighbours 6 F at 1.88–2.01 Å
F ×4; neighbours 2 Fe at 2.01 Å, 4 K at 2.93–3.02 Å
F ×4; neighbours 1 Fe at 1.88 Å, 4 K at 2.66–2.97 Å
F ×4; neighbours 1 Fe at 1.92 Å, 5 K at 2.59–3.42 Å
F ×8; neighbours 1 Fe at 1.88 Å, 4 K at 2.70–2.95 Å
Volume 117.2 Å³ per formula unit, formation energy -2.898 eV/atom

K2FeF5
Space group Pna2_1 (No. 33), 128 atoms in the conventional cell
Cell: a = 20.230 Å, b = 12.762 Å, c = 7.299 Å
K ×4; neighbours 10 F at 2.61–2.99 Å
K ×4; neighbours 11 F at 2.60–3.20 Å
K ×4; neighbours 10 F at 2.60–2.96 Å
K ×4; neighbours 11 F at 2.66–3.14 Å
K ×4; neighbours 10 F at 2.69–3.04 Å
K ×4; neighbours 11 F at 2.60–3.19 Å
K ×4; neighbours 11 F at 2.69–3.43 Å
K ×4; neighbours 9 F at 2.59–3.12 Å
Fe ×4; neighbours 6 F at 1.88–2.01 Å
Fe ×4; neighbours 6 F at 1.88–2.01 Å
Fe ×4; neighbours 6 F at 1.88–2.01 Å
Fe ×4; neighbours 6 F at 1.88–2.01 Å
F ×4; neighbours 1 Fe at 1.88 Å, 4 K at 2.70–2.84 Å
F ×4; neighbours 1 Fe at 1.91 Å, 5 K at 2.65–3.20 Å
F ×4; neighbours 1 Fe at 1.88 Å, 4 K at 2.69–2.99 Å
F ×4; neighbours 1 Fe at 1.93 Å, 5 K at 2.61–3.43 Å
F ×4; neighbours 1 Fe at 1.88 Å, 4 K at 2.69–2.87 Å
F ×4; neighbours 2 Fe at 2.01 Å, 4 K at 2.73–3.17 Å
F ×4; neighbours 2 Fe at 2.00 Å, 4 K at 2.93–3.10 Å
F ×4; neighbours 1 Fe at 1.88 Å, 4 K at 2.59–3.10 Å
F ×4; neighbours 1 Fe at 1.88 Å, 4 K at 2.59–3.14 Å
F ×4; neighbours 2 Fe at 2.01 Å, 4 K at 2.93–3.04 Å
F ×4; neighbours 1 Fe at 1.90 Å, 4 K at 2.60–3.00 Å
F ×4; neighbours 1 Fe at 1.88 Å, 4 K at 2.63–2.98 Å
F ×4; neighbours 1 Fe at 1.88 Å, 4 K at 2.69–2.96 Å
F ×4; neighbours 1 Fe at 1.88 Å, 4 K at 2.63–2.98 Å
F ×4; neighbours 1 Fe at 1.91 Å, 5 K at 2.64–3.19 Å
F ×4; neighbours 1 Fe at 1.93 Å, 4 K at 2.60–2.85 Å
F ×4; neighbours 1 Fe at 1.90 Å, 4 K at 2.60–2.99 Å
F ×4; neighbours 1 Fe at 1.89 Å, 4 K at 2.72–2.90 Å
F ×4; neighbours 2 Fe at 2.00 Å, 4 K at 2.92–3.12 Å
F ×4; neighbours 1 Fe at 1.89 Å, 4 K at 2.74–2.89 Å
Volume 117.8 Å³ per formula unit, formation energy -2.897 eV/atom

K3Fe6F19
Space group P2_1/m (No. 11), 112 atoms in the conventional cell
Cell: a = 7.668 Å, b = 22.061 Å, c = 9.838 Å, β = 112.87 °
K ×2; neighbours 13 F at 2.66–3.17 Å
K ×2; neighbours 14 F at 2.72–3.18 Å
K ×4; neighbours 9 F at 2.53–3.43 Å
K ×4; neighbours 9 F at 2.60–3.28 Å
Fe ×2; neighbours 6 F at 1.95–2.11 Å
Fe ×2; neighbours 6 F at 1.94–2.11 Å
Fe ×2; neighbours 6 F at 1.89–1.99 Å
Fe ×2; neighbours 6 F at 2.00–2.07 Å
Fe ×4; neighbours 6 F at 1.89–1.98 Å
Fe ×4; neighbours 6 F at 1.90–1.97 Å
Fe ×4; neighbours 6 F at 1.85–1.99 Å
Fe ×4; neighbours 6 F at 1.86–1.99 Å
F ×4; neighbours 1 Fe at 1.85 Å, 2 K at 2.53–2.61 Å
F ×4; neighbours 1 Fe at 1.86 Å, 2 K at 2.53–2.60 Å
F ×4; neighbours 2 Fe at 1.91–2.11 Å, 2 K at 2.86 Å
F ×4; neighbours 2 Fe at 1.92–2.09 Å, 2 K at 2.87–2.89 Å
F ×4; neighbours 2 Fe at 1.96 Å, 1 K at 2.93 Å
F ×4; neighbours 2 Fe at 1.97 Å, 1 K at 2.78 Å
F ×4; neighbours 2 Fe at 1.97 Å, 2 K at 2.83–3.13 Å
F ×4; neighbours 2 Fe at 1.95–1.99 Å, 2 K at 2.82–3.16 Å
F ×2; neighbours 2 Fe at 1.95 Å, 2 K at 2.85–3.14 Å
F ×2; neighbours 2 Fe at 1.95 Å, 2 K at 2.81–3.12 Å
F ×4; neighbours 2 Fe at 1.94 Å, 1 K at 2.61 Å
F ×4; neighbours 2 Fe at 1.99 Å, 2 K at 2.77–3.01 Å
F ×4; neighbours 2 Fe at 1.93–2.07 Å, 2 K at 2.72–2.93 Å
F ×4; neighbours 2 Fe at 1.90–2.08 Å, 2 K at 2.64–2.88 Å
F ×4; neighbours 2 Fe at 1.90–2.11 Å, 2 K at 2.63–2.85 Å
F ×4; neighbours 2 Fe at 1.95 Å, 2 K at 3.08–3.17 Å
F ×2; neighbours 2 Fe at 1.89–2.00 Å
F ×4; neighbours 2 Fe at 1.89–2.04 Å, 1 K at 3.19 Å
F ×4; neighbours 2 Fe at 1.94 Å, 1 K at 3.28 Å
F ×2; neighbours 2 Fe at 1.91–2.01 Å, 1 K at 2.66 Å
F ×4; neighbours 2 Fe at 1.94 Å, 2 K at 3.18–3.43 Å
Volume 383.3 Å³ per formula unit, formation energy -2.718 eV/atom

K2FeF5
Space group Pbcn (No. 60), 128 atoms in the conventional cell
Cell: a = 7.297 Å, b = 12.759 Å, c = 20.231 Å
K ×4; neighbours 9 F at 2.59–3.12 Å
K ×4; neighbours 11 F at 2.66–3.13 Å
K ×8; neighbours 11 F at 2.69–3.42 Å
K ×8; neighbours 11 F at 2.60–3.21 Å
K ×8; neighbours 10 F at 2.60–2.96 Å
Fe ×8; neighbours 6 F at 1.88–2.01 Å
Fe ×8; neighbours 6 F at 1.88–2.01 Å
F ×8; neighbours 1 Fe at 1.89 Å, 4 K at 2.72–2.90 Å
F ×8; neighbours 2 Fe at 2.00 Å, 4 K at 2.91–3.10 Å
F ×4; neighbours 2 Fe at 2.01 Å, 4 K at 2.93–3.02 Å
F ×4; neighbours 2 Fe at 2.01 Å, 4 K at 2.73–3.14 Å
F ×8; neighbours 1 Fe at 1.90 Å, 4 K at 2.60–2.99 Å
F ×8; neighbours 1 Fe at 1.93 Å, 5 K at 2.60–3.42 Å
F ×8; neighbours 1 Fe at 1.88 Å, 4 K at 2.63–2.98 Å
F ×8; neighbours 1 Fe at 1.88 Å, 4 K at 2.59–3.13 Å
F ×8; neighbours 1 Fe at 1.88 Å, 4 K at 2.69–2.96 Å
F ×8; neighbours 1 Fe at 1.91 Å, 5 K at 2.64–3.21 Å
F ×8; neighbours 1 Fe at 1.88 Å, 4 K at 2.70–2.86 Å
Volume 117.7 Å³ per formula unit, formation energy -2.897 eV/atom

K3FeF3
Space group Cm (No. 8), 14 atoms in the conventional cell
Cell: a = 7.652 Å, b = 9.675 Å, c = 5.264 Å, β = 130.19 °
K ×4; neighbours 5 F at 2.56–3.03 Å
K ×2; neighbours 4 F at 2.61–2.97 Å
Fe ×2; neighbours 3 F at 2.07–2.19 Å
F ×4; neighbours 1 Fe at 2.19 Å, 5 K at 2.62–3.03 Å
F ×2; neighbours 1 Fe at 2.07 Å, 4 K at 2.56–2.97 Å
Volume 148.9 Å³ per formula unit, formation energy -1.906 eV/atom

KFeF3
Space group Pm-3m (No. 221), 5 atoms in the conventional cell
Cell: a = 4.091 Å
K ×1; neighbours 12 F at 2.89 Å
Fe ×1; neighbours 6 F at 2.05 Å
F ×3; neighbours 2 Fe at 2.05 Å, 4 K at 2.89 Å
Volume 68.5 Å³ per formula unit, formation energy -2.746 eV/atom
Same arrangement of atoms: LiYbO3, LuAlO3, CaZnO3, SrVO3